# Crystal structures (calculated, machine-learned potential, ±0.05 eV per atom)

### SrMg2
Space group P6_3/mmc (No. 194), 6 atoms in the conventional cell
Cell: a = 3.809 Å, c = 16.176 Å
Sr ×2 at 0.3333 0.6667 0.2500; neighbours 6 Mg at 3.63 Å, 6 Sr at 3.81 Å
Mg ×4 at 0.6667 0.3333 0.4283; neighbours 3 Mg at 3.20 Å, 3 Sr at 3.63 Å
Volume 101.6 Å³ per formula unit, formation energy 0.53 eV per formula unit

### TmNiAs
Space group P-6m2 (No. 187), 3 atoms in the conventional cell
Cell: a = 4.000 Å, c = 3.784 Å
Tm ×1 at 0.6667 0.3333 0.5000; neighbours 6 As at 2.99 Å, 6 Ni at 2.99 Å, 8 Tm at 3.78–4.00 Å
Ni ×1 at 0.0000 0.0000 0.0000; neighbours 3 As at 2.31 Å, 6 Tm at 2.99 Å
As ×1 at 0.3333 0.6667 0.0000; neighbours 3 Ni at 2.31 Å, 6 Tm at 2.99 Å
Volume 52.4 Å³ per formula unit, formation energy -3.47 eV per formula unit
Same arrangement of atoms: CeAlGa, GdZnSi, ErNiAs, NdFeGe


# Crystal structures (±0.07 eV per atom)

### CaBO3
Space group Cm (No. 8), 10 atoms in the conventional cell
Cell: a = 5.975 Å, b = 4.338 Å, c = 4.846 Å, β = 107.87 °
Ca ×2 at 0.4534 0.5000 0.1074; neighbours 7 O at 2.32–2.48 Å
B ×2 at 0.9022 0.5000 0.6195; neighbours 3 O at 1.34–1.38 Å
O ×2 at 0.0248 0.5000 0.9009; neighbours 1 B at 1.34 Å, 3 Ca at 2.45–2.48 Å
O ×4 at 0.8099 0.2581 0.4361; neighbours 1 B at 1.38 Å, 2 Ca at 2.32–2.47 Å
Volume 59.8 Å³ per formula unit, formation energy -12.76 eV per formula unit

---

### LiV3O6
Space group P1 (No. 1), 10 atoms in the conventional cell
Cell: a = 4.907 Å, b = 5.031 Å, c = 5.094 Å, α = 83.48 °, β = 61.26 °, γ = 73.43 °
Li ×1 at 0.4987 0.4994 0.0102; neighbours 6 O at 2.10–2.31 Å
V ×1 at 0.6683 0.9974 0.6607; neighbours 6 O at 1.93–2.06 Å, 3 V at 2.81–2.86 Å
V ×1 at 0.0008 0.9911 0.9933; neighbours 6 O at 1.85–1.99 Å, 1 V at 2.86 Å
V ×1 at 0.3261 0.0109 0.3468; neighbours 6 O at 1.83–2.03 Å, 2 V at 2.81–2.85 Å
O ×1 at 0.2670 0.2040 0.0047; neighbours 3 V at 1.93–2.00 Å, 1 Li at 2.12 Å
O ×1 at 0.5949 0.2119 0.3211; neighbours 3 V at 1.83–2.06 Å, 1 Li at 2.15 Å
O ×1 at 0.9313 0.2120 0.6806; neighbours 3 V at 1.94 Å, 1 Li at 2.19 Å
O ×1 at 0.3927 0.7880 0.6655; neighbours 3 V at 1.93–1.97 Å, 1 Li at 2.31 Å
O ×1 at 0.7349 0.7902 0.0020; neighbours 3 V at 1.85–2.04 Å, 1 Li at 2.10 Å
O ×1 at 0.0853 0.7951 0.3150; neighbours 3 V at 1.89–2.02 Å, 1 Li at 2.12 Å
Volume 105.7 Å³ per formula unit, formation energy -24.10 eV per formula unit

---

### Cs2TlAgBr6
Space group Fm-3m (No. 225), 40 atoms in the conventional cell
Cell: a = 10.968 Å
Cs ×8 at 0.2500 0.2500 0.2500; neighbours 12 Br at 3.88 Å
Tl ×4 at 0.0000 0.5000 0.0000; neighbours 6 Br at 2.71 Å
Ag ×4 at 0.5000 0.5000 0.0000; neighbours 6 Br at 2.77 Å
Br ×24 at 0.2472 0.5000 0.0000; neighbours 1 Tl at 2.71 Å, 1 Ag at 2.77 Å, 4 Cs at 3.88 Å
Volume 329.9 Å³ per formula unit, formation energy -11.92 eV per formula unit
Same arrangement of atoms: Eu2InFeO6, Cs2LiCeI6, K2TlNiF6, Cs2NaGdCl6

---

### NaHg2Sb
Space group Pmm2 (No. 25), 4 atoms in the conventional cell
Cell: a = 3.157 Å, b = 4.990 Å, c = 6.172 Å
Na ×1 at 0.0000 0.5000 0.2409; neighbours 2 Na at 3.16 Å, 8 Hg at 3.29–3.61 Å, 4 Sb at 3.32 Å
Hg ×1 at 0.5000 0.5000 0.7664; neighbours 4 Hg at 2.90–3.16 Å, 2 Sb at 3.04 Å, 4 Na at 3.33–3.61 Å
Hg ×1 at 0.5000 0.0000 0.0072; neighbours 4 Hg at 2.90–3.16 Å, 2 Sb at 2.95–3.22 Å, 4 Na at 3.29 Å
Sb ×1 at 0.5000 0.0000 0.4856; neighbours 4 Hg at 2.95–3.22 Å, 2 Sb at 3.16 Å, 4 Na at 3.32 Å
Volume 97.2 Å³ per formula unit, formation energy -0.61 eV per formula unit

---

### UMn2Ge2
Space group I4/mmm (No. 139), 10 atoms in the conventional cell
Cell: a = 3.960 Å, c = 10.775 Å
U ×2 at 0.5000 0.5000 0.5000; neighbours 8 Ge at 3.06 Å, 8 Mn at 3.34 Å, 4 U at 3.96 Å
Mn ×4 at 0.0000 0.5000 0.2500; neighbours 4 Ge at 2.45 Å, 4 Mn at 2.80 Å, 4 U at 3.34 Å
Ge ×4 at 0.5000 0.5000 0.1154; neighbours 4 Mn at 2.45 Å, 1 Ge at 2.49 Å, 4 U at 3.06 Å
Volume 84.5 Å³ per formula unit, formation energy -2.06 eV per formula unit
Same arrangement of atoms: SrMn2Ge2, NdAl2Ga2, DyCu2Ge2, NpMn2Si2

---

### Mg6MnGa
Space group Amm2 (No. 38), 16 atoms in the conventional cell
Cell: a = 4.965 Å, b = 6.153 Å, c = 10.710 Å
Mg ×4 at 0.5000 0.2490 0.4169; neighbours 8 Mg at 3.06–3.09 Å, 2 Mn at 3.07–3.10 Å, 2 Ga at 3.09 Å
Mg ×4 at 0.0000 0.7524 0.0851; neighbours 8 Mg at 3.03–3.15 Å, 2 Mn at 3.05 Å, 2 Ga at 3.06 Å
Mg ×2 at 0.0000 0.0000 0.3297; neighbours 2 Mn at 3.03 Å, 10 Mg at 3.03–3.15 Å
Mg ×2 at 0.0000 0.5000 0.3305; neighbours 2 Ga at 3.03 Å, 10 Mg at 3.05–3.12 Å
Mn ×2 at 0.5000 0.0000 0.1682; neighbours 10 Mg at 3.03–3.10 Å, 2 Ga at 3.08 Å
Ga ×2 at 0.5000 0.5000 0.1675; neighbours 10 Mg at 3.03–3.09 Å, 2 Mn at 3.08 Å
Volume 163.6 Å³ per formula unit, formation energy 0.16 eV per formula unit